# Relaxed crystal structure (computed, machine-learned potential, ±1.2 kcal/mol per atom)

HfNiGa
Space group P-62m (No. 189), 9 atoms in the conventional cell
Cell: a = 6.820 Å, c = 3.398 Å
Hf ×3 at 0.4027 0.4027 0.5000; neighbours 5 Ni at 2.68–2.75 Å, 6 Ga at 2.86–2.95 Å, 6 Hf at 3.40–3.60 Å
Ga ×3 at 0.7396 0.7396 0.0000; neighbours 4 Ni at 2.46–2.56 Å, 6 Hf at 2.86–2.95 Å
Ni ×2 at 0.6667 0.3333 0.0000; neighbours 3 Ga at 2.56 Å, 6 Hf at 2.68 Å
Ni ×1 at 0.0000 0.0000 0.5000; neighbours 6 Ga at 2.46 Å, 3 Hf at 2.75 Å
Volume 45.6 Å³ per formula unit, formation energy -49 kcal/mol
Same arrangement of atoms: LuRhSn, LaPdHg


# Relaxed crystal structures

Li3Bi3Si2O10
Space group Pc (No. 7), 36 atoms in the conventional cell
Cell: a = 5.313 Å, b = 6.874 Å, c = 12.710 Å, β = 91.62 °
Li ×2 at 0.9811 0.2368 0.4502; neighbours 3 O at 1.85–1.97 Å
Li ×2 at 0.0199 0.4499 0.2331; neighbours 5 O at 1.90–2.32 Å
Li ×2 at 0.5060 0.9359 0.0476; neighbours 3 O at 1.90–2.02 Å
Si ×2 at 0.4718 0.2271 0.3367; neighbours 4 O at 1.60–1.68 Å
Si ×2 at 0.9909 0.1744 0.0126; neighbours 4 O at 1.62–1.65 Å
Bi ×2 at 0.5521 0.2995 0.8260; neighbours 5 O at 2.11–2.56 Å
Bi ×2 at 0.5060 0.5363 0.5940; neighbours 6 O at 2.17–2.83 Å
Bi ×2 at 0.0451 0.0722 0.7181; neighbours 5 O at 2.13–2.51 Å
O ×2 at 0.1857 0.2992 0.3400; neighbours 1 Si at 1.60 Å, 2 Li at 1.85–1.90 Å
O ×2 at 0.6262 0.2441 0.4469; neighbours 1 Si at 1.61 Å, 2 Li at 1.89–1.90 Å, 1 Bi at 2.83 Å
O ×2 at 0.0026 0.2183 0.8874; neighbours 1 Si at 1.62 Å, 2 Bi at 2.39–2.56 Å
O ×2 at 0.6963 0.1690 0.0473; neighbours 1 Si at 1.64 Å, 1 Li at 1.90 Å, 1 Bi at 2.35 Å
O ×2 at 0.2685 0.3281 0.7030; neighbours 1 Li at 2.06 Å, 3 Bi at 2.13–2.38 Å
O ×2 at 0.7634 0.2877 0.6885; neighbours 3 Bi at 2.11–2.48 Å, 1 Li at 2.32 Å
O ×2 at 0.1255 0.3424 0.0873; neighbours 1 Si at 1.65 Å, 1 Li at 2.09 Å, 1 Bi at 2.19 Å
O ×2 at 0.6200 0.3682 0.2505; neighbours 1 Si at 1.68 Å, 2 Bi at 2.17–2.51 Å, 1 Li at 2.21 Å
O ×2 at 0.1278 0.0342 0.5424; neighbours 1 Si at 1.65 Å, 2 Li at 1.97–2.02 Å, 1 Bi at 2.30 Å
O ×2 at 0.4811 0.9958 0.7881; neighbours 1 Si at 1.65 Å, 2 Bi at 2.17–2.51 Å
Volume 232.0 Å³ per formula unit, formation energy -881 kcal/mol

Tb3Ru4Ga15
Space group Pnma (No. 62), 88 atoms in the conventional cell
Cell: a = 8.690 Å, b = 9.552 Å, c = 17.618 Å
Tb ×4 at 0.8733 0.7500 0.6684; neighbours 13 Ga at 2.95–3.66 Å, 4 Ru at 3.30–3.33 Å, 1 Tb at 4.09 Å
Tb ×4 at 0.8759 0.7500 0.2485; neighbours 12 Ga at 2.98–3.11 Å, 4 Ru at 3.42–3.49 Å, 4 Tb at 4.35–4.51 Å
Tb ×4 at 0.6266 0.7500 0.0275; neighbours 11 Ga at 2.98–3.06 Å, 6 Ru at 3.37–3.57 Å, 3 Tb at 4.09–4.51 Å
Ga ×8 at 0.6268 0.5617 0.7529; neighbours 2 Ru at 2.49–2.53 Å, 6 Ga at 2.56–2.94 Å, 3 Tb at 2.98–3.17 Å
Ga ×4 at 0.5042 0.7500 0.6687; neighbours 4 Ga at 2.50–2.56 Å, 2 Ru at 2.76 Å, 2 Tb at 3.09–3.21 Å
Ga ×4 at 0.6332 0.7500 0.5418; neighbours 7 Ga at 2.50–2.87 Å, 2 Ru at 2.65 Å, 1 Tb at 3.05 Å
Ga ×8 at 0.8741 0.0736 0.8307; neighbours 2 Ru at 2.55–2.58 Å, 6 Ga at 2.69–2.94 Å, 2 Tb at 3.08–3.11 Å
Ga ×4 at 0.7188 0.7500 0.8616; neighbours 5 Ga at 2.54–2.92 Å, 2 Ru at 2.56 Å, 3 Tb at 3.03–3.66 Å
Ga ×8 at 0.6250 0.5857 0.1727; neighbours 2 Ru at 2.53 Å, 4 Ga at 2.79–2.94 Å, 4 Tb at 3.00–3.21 Å
Ga ×8 at 0.8774 0.5601 0.9652; neighbours 3 Ru at 2.64–2.67 Å, 6 Ga at 2.69–2.92 Å, 1 Tb at 3.04 Å
Ga ×4 at 0.9540 0.7500 0.0788; neighbours 2 Ru at 2.62 Å, 6 Ga at 2.63–3.02 Å, 2 Tb at 2.99–3.07 Å
Ga ×4 at 0.8018 0.7500 0.4167; neighbours 2 Ru at 2.57 Å, 6 Ga at 2.65–3.02 Å, 2 Tb at 2.99–3.03 Å
Ga ×8 at 0.8737 0.5697 0.5323; neighbours 3 Ru at 2.59–2.62 Å, 5 Ga at 2.71–2.88 Å, 3 Tb at 2.95–3.06 Å
Ru ×8 at 0.6168 0.5041 0.8908; neighbours 8 Ga at 2.49–2.67 Å, 4 Tb at 3.33–3.53 Å
Ru ×8 at 0.6295 0.5057 0.6126; neighbours 9 Ga at 2.53–2.76 Å, 3 Tb at 3.30–3.57 Å
Volume 365.6 Å³ per formula unit, formation energy -302 kcal/mol